Crystal structures of CaMg14Al (computed, from a machine-learned potential, ±10 kJ/mol)

1) P-6m2, 372.3 Å³ per formula unit, relative energy 18.1 kJ/mol; a = 6.440 Å, c = 10.365 Å
   Ca: 12 Mg at 3.22–3.29 Å
   Mg: 10 to 12 Mg at 3.10–3.32 Å, 0 to 2 Al at 3.08–3.22 Å, 0 to 2 Ca at 3.22–3.29 Å
   Al: 12 Mg at 3.08–3.22 Å
2) Amm2, 371.2 Å³ per formula unit, relative energy 0.0 kJ/mol; a = 10.361 Å, b = 6.384 Å, c = 11.222 Å
   Ca: 2 Al at 3.19 Å, 10 Mg at 3.21–3.25 Å
   Mg: 8 to 12 Mg at 3.10–3.28 Å, 0 to 1 Al at 3.08–3.19 Å, 0 to 2 Ca at 3.21–3.25 Å
   Al: 8 Mg at 3.08–3.19 Å, 2 Ca at 3.19 Å

---

Crystal structures of CaMg14CO16 (±7 meV/atom)

a) Pm, 308.3 Å³ per formula unit, relative energy 0 meV/atom
   Ca: 6 O at 2.11–2.31 Å
   Mg: 6 O at 1.97–2.37 Å
   C: 2 O at 1.33–1.41 Å
   O: 4 to 6 Mg at 1.97–2.37 Å, 0 to 2 Ca at 2.11–2.31 Å, 0 to 1 C at 1.33–1.41 Å
b) P4mm, 310.0 Å³ per formula unit, relative energy 0 meV/atom
   Ca: 6 O at 2.10–2.25 Å
   Mg: 6 O at 2.02–2.35 Å
   C: 1 O at 1.21 Å
   O: 4 to 6 Mg at 2.02–2.35 Å, 0 to 2 Ca at 2.10–2.25 Å, 0 to 1 C at 1.21 Å

---

Crystal structures of CaMg14Cd (±10 kJ/mol)

A) Amm2, 375.4 Å³ per formula unit, energy above the lowest 0.0 kJ/mol
   Ca: 2 Cd at 3.21 Å, 10 Mg at 3.22–3.27 Å
   Mg: 8 to 12 Mg at 3.11–3.32 Å, 0 to 2 Cd at 3.11–3.37 Å, 0 to 2 Ca at 3.22–3.27 Å
   Cd: 10 Mg at 3.11–3.37 Å, 2 Ca at 3.21 Å

B) P-6m2, 376.3 Å³ per formula unit, energy above the lowest 11.8 kJ/mol
   Ca: 12 Mg at 3.23–3.29 Å
   Mg: 10 to 12 Mg at 3.12–3.33 Å, 0 to 2 Ca at 3.23–3.29 Å, 0 to 2 Cd at 3.11–3.23 Å
   Cd: 12 Mg at 3.11–3.23 Å

---

Crystal structures of CaMg14Ce (±2 kcal/mol)

1) P-6m2, 399.9 Å³ per formula unit, energy above the lowest 13.9 kcal/mol; a = 6.669 Å, c = 10.380 Å
   Ca (0.000, 0.000, 0.000): 12 Mg at 3.27–3.33 Å
   Ce (0.000, 0.000, 0.500): 12 Mg at 3.25–3.34 Å
   Mg (0.006, 0.503, 0.000): 10 Mg at 3.22–3.40 Å, 2 Ca at 3.33 Å
   Mg (0.014, 0.507, 0.500): 10 Mg at 3.18–3.47 Å, 2 Ce at 3.34 Å
   Mg (0.171, 0.829, 0.251): 10 Mg at 3.18–3.43 Å, 1 Ce at 3.25 Å, 1 Ca at 3.27 Å
   Mg (0.667, 0.333, 0.256): 12 Mg at 3.23–3.34 Å
2) P-4m2, 392.1 Å³ per formula unit, energy above the lowest 0.0 kcal/mol; a = 7.099 Å, c = 7.781 Å
   Ca (0.000, 0.000, 0.000): 14 Mg at 3.29–3.89 Å
   Ce (0.500, 0.500, 0.000): 14 Mg at 3.28–3.89 Å
   Mg (0.000, 0.000, 0.500): 8 Mg at 3.09 Å, 2 Ca at 3.89 Å
   Mg (0.500, 0.500, 0.500): 8 Mg at 3.08 Å, 2 Ce at 3.89 Å
   Mg (0.000, 0.500, 0.026): 9 Mg at 3.24–3.35 Å, 2 Ce at 3.56 Å, 2 Ca at 3.56 Å
   Mg (0.000, 0.500, 0.446): 9 Mg at 3.07–3.26 Å
   Mg (0.275, 0.226, 0.271): 8 Mg at 3.07–3.35 Å, 1 Ce at 3.28 Å, 1 Ca at 3.29 Å

---

Crystal structures of CaMg14Mo (±10 kJ/mol)

a) Amm2, 363.3 Å³ per formula unit, relative energy 11.2 kJ/mol; a = 10.229 Å, b = 6.398 Å, c = 11.104 Å
   Ca: 10 Mg at 3.18–3.23 Å, 2 Mo at 3.20 Å
   Mg: 8 to 12 Mg at 3.05–3.35 Å, 0 to 2 Mo at 2.99–3.37 Å, 0 to 2 Ca at 3.18–3.23 Å
   Mo: 10 Mg at 2.99–3.37 Å, 2 Ca at 3.20 Å
b) P-6m2, 362.4 Å³ per formula unit, relative energy 0.0 kJ/mol; a = 6.412 Å, c = 10.178 Å
   Ca: 12 Mg at 3.21–3.28 Å
   Mg: 10 to 12 Mg at 3.01–3.32 Å, 0 to 2 Ca at 3.21–3.28 Å, 0 to 2 Mo at 2.96–3.21 Å
   Mo: 12 Mg at 2.96–3.21 Å

---

Crystal structures of CaMg14Si (±2 kcal/mol)

a) P-6m2, 366.8 Å³ per formula unit, energy above the lowest 9.2 kcal/mol
   Ca: 12 Mg at 3.21–3.30 Å
   Mg: 10 to 12 Mg at 3.06–3.31 Å, 0 to 2 Ca at 3.21–3.30 Å, 0 to 1 Si at 3.02 Å
   Si: 6 Mg at 3.02 Å

b) Amm2, 364.9 Å³ per formula unit, energy above the lowest 0.0 kcal/mol
   Ca: 2 Si at 3.13 Å, 10 Mg at 3.21–3.25 Å
   Mg: 8 to 12 Mg at 3.00–3.37 Å, 0 to 1 Si at 2.92–3.14 Å, 0 to 2 Ca at 3.21–3.25 Å
   Si: 8 Mg at 2.92–3.14 Å, 2 Ca at 3.13 Å